Crystal structures (computed, machine-learned potential, ±0.03 eV per atom)

Li2CuCrF6
Space group Fm-3m (No. 225), 40 atoms in the conventional cell
Cell: a = 7.992 Å
Li ×8 at 0.7500 0.2500 0.2500
Cr ×4 at 0.0000 0.5000 0.5000
Cu ×4 at 0.0000 0.0000 0.5000
F ×24 at 0.7363 0.0000 0.5000
Volume 127.6 Å³ per formula unit, formation energy -24.32 eV per formula unit
Same arrangement of atoms: Na2HgMnF6, Na2CuYF6

RbCuCrF6
Space group C2/m (No. 12), 36 atoms in the conventional cell
Cell: a = 12.381 Å, b = 6.967 Å, c = 7.328 Å, β = 122.91 °
Rb ×4 at 0.6134 0.0000 0.8615
Cr ×2 at 0.0000 0.0000 0.5000
Cr ×2 at 0.5000 0.5000 0.0000
Cu ×4 at 0.7500 0.2500 0.5000
F ×4 at 0.5529 0.5000 0.7967
F ×4 at 0.6812 0.0000 0.4296
F ×8 at 0.8768 0.8059 0.8479
F ×8 at 0.8786 0.1959 0.4277
Volume 132.6 Å³ per formula unit, formation energy -24.02 eV per formula unit